## Crystal structures (computed, machine-learned potential, ±1.2 kcal/mol per atom)

### NaLi2Ru6O12
Space group P-6 (No. 174), 21 atoms in the conventional cell
Cell: a = 9.388 Å, c = 2.729 Å
Na ×1 at 0.6667 0.3333 0.0000; neighbours 9 O at 2.46–2.72 Å
Li ×1 at 0.0000 0.0000 0.0000; neighbours 6 O at 2.14 Å
Li ×1 at 0.3333 0.6667 0.5000; neighbours 6 O at 2.13 Å
Ru ×3 at 0.6834 0.9930 0.0000; neighbours 6 O at 1.97–2.04 Å, 2 Ru at 2.73 Å
Ru ×3 at 0.6498 0.6766 0.5000; neighbours 6 O at 1.97–2.04 Å, 2 Ru at 2.73 Å
O ×3 at 0.5323 0.7440 0.0000; neighbours 3 Ru at 2.04 Å, 2 Li at 2.13 Å
O ×3 at 0.7997 0.9247 0.5000; neighbours 3 Ru at 2.03 Å, 2 Li at 2.14 Å
O ×3 at 0.8577 0.2257 0.0000; neighbours 3 Ru at 1.97 Å, 1 Na at 2.46 Å
O ×3 at 0.4841 0.4364 0.5000; neighbours 3 Ru at 1.99 Å, 2 Na at 2.72 Å
Volume 208.3 Å³ per formula unit, formation energy -604 kcal/mol

### Ca3Mn3N5
Space group P-1 (No. 2), 22 atoms in the conventional cell
Cell: a = 5.717 Å, b = 6.806 Å, c = 8.316 Å, α = 106.75 °, β = 106.98 °, γ = 94.18 °
Ca ×2 at 0.8037 0.4079 0.5966; neighbours 5 N at 2.35–3.04 Å
Ca ×2 at 0.6705 0.8746 0.8826; neighbours 6 N at 2.38–2.81 Å
Ca ×2 at 0.6445 0.6737 0.1957; neighbours 7 N at 2.41–2.95 Å
Mn ×2 at 0.9050 0.3229 0.9704; neighbours 4 N at 1.80–1.90 Å, 1 Mn at 2.42 Å
Mn ×2 at 0.7026 0.9511 0.5681; neighbours 4 N at 1.91–2.00 Å, 2 Mn at 2.49–2.54 Å
Mn ×2 at 0.1179 0.8637 0.7181; neighbours 4 N at 1.99–2.05 Å, 1 Mn at 2.54 Å
N ×2 at 0.9614 0.1082 0.8010; neighbours 3 Mn at 1.84–2.00 Å, 4 Ca at 2.58–3.04 Å
N ×2 at 0.8321 0.7007 0.5024; neighbours 2 Mn at 1.91–2.00 Å, 3 Ca at 2.35–2.54 Å
N ×2 at 0.7691 0.5321 0.8897; neighbours 2 Mn at 1.87–1.90 Å, 4 Ca at 2.41–2.77 Å
N ×2 at 0.3958 0.9402 0.6263; neighbours 3 Mn at 1.92–2.05 Å, 3 Ca at 2.43–2.68 Å
N ×2 at 0.2912 0.7647 0.9211; neighbours 2 Mn at 1.80–2.02 Å, 4 Ca at 2.38–2.95 Å
Volume 146.0 Å³ per formula unit, formation energy -170 kcal/mol

### Er5Co4Si14
Space group P2_1/c (No. 14), 46 atoms in the conventional cell
Cell: a = 12.228 Å, b = 7.772 Å, c = 7.682 Å, β = 98.84 °
Er ×2 at 0.0000 0.0000 0.0000; neighbours 12 Si at 2.87–3.03 Å, 6 Co at 3.00–3.07 Å
Er ×4 at 0.3647 0.7478 0.8424; neighbours 10 Si at 2.88–3.07 Å, 2 Co at 3.07 Å, 6 Er at 3.78–3.90 Å
Er ×4 at 0.6351 0.7504 0.1605; neighbours 10 Si at 2.86–3.06 Å, 2 Co at 3.07 Å, 6 Er at 3.78–3.90 Å
Co ×4 at 0.9998 0.6247 0.1263; neighbours 7 Si at 2.26–2.47 Å, 1 Co at 2.74 Å, 2 Er at 3.03–3.07 Å
Co ×4 at 0.2483 0.0000 0.0603; neighbours 5 Si at 2.28–2.32 Å, 5 Er at 3.00–3.08 Å
Si ×4 at 0.9999 0.3322 0.1671; neighbours 3 Co at 2.26–2.29 Å, 4 Si at 2.56–2.58 Å, 2 Er at 2.87 Å
Si ×4 at 0.4414 0.5004 0.1120; neighbours 2 Si at 2.40 Å, 6 Er at 2.86–3.04 Å
Si ×4 at 0.8216 0.0056 0.2322; neighbours 2 Co at 2.28–2.47 Å, 3 Si at 2.40–2.58 Å, 3 Er at 2.97–3.02 Å
Si ×4 at 0.1784 0.0056 0.3191; neighbours 2 Co at 2.28–2.46 Å, 3 Si at 2.40–2.58 Å, 3 Er at 2.96–3.02 Å
Si ×4 at 0.1776 0.7260 0.0497; neighbours 2 Co at 2.30–2.47 Å, 3 Si at 2.40–2.56 Å, 3 Er at 2.96–3.02 Å
Si ×4 at 0.1777 0.2743 0.0379; neighbours 2 Co at 2.30–2.47 Å, 3 Si at 2.40–2.57 Å, 3 Er at 2.94–3.03 Å
Si ×4 at 0.4400 0.0003 0.1088; neighbours 1 Co at 2.32 Å, 2 Si at 2.39 Å, 6 Er at 2.87–3.07 Å
Volume 360.7 Å³ per formula unit, formation energy -352 kcal/mol

### YbCu4Tl
Space group F-43m (No. 216), 24 atoms in the conventional cell
Cell: a = 7.209 Å
Yb ×4 at 0.2500 0.7500 0.7500; neighbours 12 Cu at 2.99 Å, 4 Tl at 3.12 Å
Tl ×4 at 0.5000 0.5000 0.0000; neighbours 12 Cu at 2.99 Å, 4 Yb at 3.12 Å
Cu ×16 at 0.1251 0.1251 0.6251; neighbours 6 Cu at 2.55 Å, 3 Tl at 2.99 Å, 3 Yb at 2.99 Å
Volume 93.7 Å³ per formula unit, formation energy -24 kcal/mol
Same arrangement of atoms: DyErMn4, CeEuAl4, DyUAl4, CaErAl4